Mixtures of solids and their lowest-energy products at 0 K (calculated, from a machine-learned potential)

LaCl3 + GdCl3: no products of lower energy found
3 OsO2 + 4 Gd ⟶ 3 Os + 2 Gd2O3   −675 ± 6 kcal/mol
Gd2Te3 + OsTe2: no products of lower energy found

LaCl3 + MoCl4: no products of lower energy found
TaCl5 + FeCl3: no products of lower energy found
PbF2 + AsF3: no products of lower energy found
ScBr3 + Au: no products of lower energy found
PuF4 + 4 Cs -> Pu + 4 CsF   -4.03 ± 0.18 eV
AsBr3 + PrBr3: no products of lower energy found